## Polymorphs of Pr3AlN (computed, machine-learned potential, ±3 kJ/mol)

1) R3m, 212.5 Å³ per formula unit, relative energy 442.6 kJ/mol; a = 8.309 Å, c = 10.660 Å
   Pr (0.688, 0.844, 0.266): 1 N at 2.25 Å
   Al (0.333, 0.667, 0.111): 1 N at 2.00 Å
   N (0.333, 0.667, 0.924): 1 Al at 2.00 Å, 3 Pr at 2.25 Å
2) Pm-3m, 121.6 Å³ per formula unit, relative energy 0.0 kJ/mol; a = 4.954 Å
   Pr (0.000, 0.000, 0.500): 2 N at 2.48 Å, 4 Al at 3.50 Å, 8 Pr at 3.50 Å
   Al (0.500, 0.500, 0.500): 12 Pr at 3.50 Å
   N (0.000, 0.000, 0.000): 6 Pr at 2.48 Å

---

## Polymorphs of Pr3Au (±7 meV/atom)

a) I4/mmm, 107.5 Å³ per formula unit, energy above the lowest 117 meV/atom
   Pr: 14 Pr at 3.27–5.03 Å, 4 Au at 3.42 Å
   Pr: 4 Au at 3.27 Å, 12 Pr at 3.42–4.62 Å
   Au: 12 Pr at 3.27–3.42 Å
b) P6_3/m, 115.4 Å³ per formula unit, energy above the lowest 0 meV/atom
   Pr: 4 Au at 2.98–4.13 Å, 10 Pr at 3.47–3.99 Å
   Au: 12 Pr at 2.98–4.13 Å

---

## Polymorphs of Pr3Br

1) P2_1/m, 122.9 Å³ per formula unit, energy above the lowest 0 meV/atom; a = 5.956 Å, b = 5.807 Å, c = 7.544 Å, β = 109.7 °
   Pr (0.169, 0.750, 0.935): 1 Br at 3.01 Å
   Pr (0.927, 0.750, 0.348): 2 Br at 2.96–2.99 Å
   Pr (0.595, 0.750, 0.771): 3 Br at 2.97–3.04 Å
   Br (0.568, 0.250, 0.646): 6 Pr at 2.96–3.04 Å

2) Pm-3m, 108.6 Å³ per formula unit, energy above the lowest 377 meV/atom; a = 4.771 Å
   Pr (0.500, 0.000, 0.000): 4 Br at 3.37 Å
   Br (0.500, 0.500, 0.500): 12 Pr at 3.37 Å

---

## Polymorphs of Pr3Cr (±0.6 kcal/mol)

a) Immm, 116.4 Å³ per formula unit, relative energy 0.0 kcal/mol
   Pr: 4 Cr at 3.09–4.23 Å, 11 Pr at 3.40–4.91 Å
   Pr: 4 Cr at 3.32 Å, 10 Pr at 3.68–3.75 Å
   Cr: 12 Pr at 3.09–4.23 Å

b) Fm-3m, 112.1 Å³ per formula unit, relative energy 9.7 kcal/mol
   Pr: 10 Pr at 3.31–3.83 Å, 4 Cr at 3.31 Å
   Pr: 8 Pr at 3.31 Å, 6 Cr at 3.83 Å
   Cr: 14 Pr at 3.31–3.83 Å